## Relaxed crystal structures (computed, machine-learned potential, ±0.05 eV per atom)

### NaZnSb
Space group P4/nmm (No. 129), 6 atoms in the conventional cell, origin choice 2
Cell: a = 4.412 Å, c = 7.385 Å
Na ×2 at 0.7500 0.7500 0.3457
Zn ×2 at 0.2500 0.7500 0.0000
Sb ×2 at 0.2500 0.2500 0.2222
Volume 71.9 Å³ per formula unit, formation energy -1.23 eV per formula unit

---

### Na2ZnSb2
Space group C2/m (No. 12), 10 atoms in the conventional cell
Cell: a = 5.332 Å, b = 4.218 Å, c = 11.777 Å, β = 95.39 °
Na ×4 at 0.2813 0.5000 0.1348
Zn ×2 at 0.0000 0.0000 0.5000
Sb ×4 at 0.1842 0.5000 0.6650
Volume 131.8 Å³ per formula unit, formation energy -0.34 eV per formula unit

---

### Na3Sc
Space group Pm-3m (No. 221), 4 atoms in the conventional cell
Cell: a = 5.036 Å
Na ×3 at 0.0000 0.5000 0.5000
Sc ×1 at 0.0000 0.0000 0.0000
Volume 127.7 Å³ per formula unit, formation energy 1.69 eV per formula unit
Same arrangement of atoms: MgZr3, Mo3Pt, Na3Tl, KLa3